Crystal structures (computed, ±0.7 kcal/mol per atom)

Na10Hf4Nb4Si11SO48
Space group P1 (No. 1), 234 atoms in the conventional cell
Cell: a = 8.957 Å, b = 15.509 Å, c = 22.165 Å, α = 89.70 °, β = 89.94 °, γ = 89.90 °
Na: neighbours 6 to 9 O at 2.30–3.05 Å
Hf: neighbours 6 O at 1.96–2.31 Å
Nb: neighbours 6 O at 1.88–2.07 Å
Si: neighbours 4 O at 1.59–1.65 Å
S: neighbours 4 O at 1.46 Å
O: neighbours 0 to 1 S at 1.46 Å, 0 to 1 Hf at 1.96–2.31 Å, 0 to 1 Si at 1.59–1.65 Å, 0 to 3 Na at 2.30–3.05 Å, 0 to 1 Nb at 1.88–2.07 Å
Volume 1026.3 Å³ per formula unit, formation energy -5329 kcal/mol

NaHf3NbSi3S3O24
Space group P1 (No. 1), 105 atoms in the conventional cell
Cell: a = 8.810 Å, b = 8.820 Å, c = 22.807 Å, α = 90.09 °, β = 90.45 °, γ = 119.80 °
Na: neighbours 5 to 6 O at 2.21–2.77 Å
Hf: neighbours 6 O at 1.90–2.34 Å
Nb: neighbours 6 O at 1.79–2.28 Å
Si: neighbours 4 O at 1.58–1.69 Å
S: neighbours 4 O at 1.44–1.49 Å
O: neighbours 0 to 1 S at 1.44–1.49 Å, 0 to 1 Hf at 1.90–2.34 Å, 0 to 1 Si at 1.58–1.69 Å, 0 to 1 Na at 2.21–2.77 Å, 0 to 1 Nb at 1.79–2.28 Å
Volume 512.5 Å³ per formula unit, formation energy -2168 kcal/mol

Na6Hf4Nb4Si9S3O48
Space group P1 (No. 1), 222 atoms in the conventional cell
Cell: a = 8.851 Å, b = 15.408 Å, c = 22.325 Å, α = 89.73 °, β = 89.99 °, γ = 89.94 °
Na: neighbours 6 to 8 O at 2.28–3.05 Å
Hf: neighbours 6 O at 1.91–2.35 Å
Nb: neighbours 6 O at 1.82–2.34 Å
Si: neighbours 4 O at 1.58–1.68 Å
S: neighbours 4 O at 1.44–1.50 Å
O: neighbours 0 to 1 Si at 1.58–1.68 Å, 0 to 1 Nb at 1.82–2.34 Å, 0 to 1 S at 1.44–1.50 Å, 0 to 2 Na at 2.28–3.05 Å, 0 to 1 Hf at 1.91–2.35 Å
Volume 1014.8 Å³ per formula unit, formation energy -4841 kcal/mol

Na4Hf2Nb2Si5SO24
Space group P1 (No. 1), 114 atoms in the conventional cell
Cell: a = 8.893 Å, b = 8.906 Å, c = 22.326 Å, α = 89.18 °, β = 89.35 °, γ = 60.06 °
Na: neighbours 5 to 8 O at 2.29–2.98 Å
Hf: neighbours 6 O at 1.96–2.29 Å
Nb: neighbours 6 O at 1.85–2.24 Å
Si: neighbours 4 O at 1.58–1.67 Å
S: neighbours 4 O at 1.45–1.48 Å
O: neighbours 0 to 1 Si at 1.58–1.67 Å, 0 to 1 Hf at 1.96–2.29 Å, 0 to 3 Na at 2.29–2.98 Å, 0 to 1 Nb at 1.85–2.24 Å, 0 to 1 S at 1.45–1.48 Å
Volume 510.7 Å³ per formula unit, formation energy -2543 kcal/mol

Na3HfNbSi3O12
Space group Cc (No. 9), 240 atoms in the conventional cell
Cell: a = 15.603 Å, b = 9.018 Å, c = 21.996 Å, β = 90.37 °
Na ×4 at 0.4911 0.4701 0.4984; neighbours 6 O at 2.31–2.60 Å
Na ×4 at 0.3334 0.0071 0.8325; neighbours 6 O at 2.41–2.52 Å
Na ×4 at 0.6648 0.0053 0.1654; neighbours 6 O at 2.43–2.50 Å
Na ×4 at 0.1856 0.1809 0.2487; neighbours 8 O at 2.39–3.04 Å
Na ×4 at 0.4975 0.1417 0.2491; neighbours 8 O at 2.41–2.90 Å
Na ×4 at 0.6497 0.6804 0.5727; neighbours 7 O at 2.37–2.96 Å
Na ×4 at 0.8315 0.1352 0.5832; neighbours 8 O at 2.40–2.96 Å
Na ×4 at 0.4865 0.1914 0.9182; neighbours 7 O at 2.38–3.05 Å
Na ×4 at 0.1646 0.1375 0.9151; neighbours 8 O at 2.40–2.94 Å
Hf ×4 at 0.9989 0.9997 0.3548; neighbours 6 O at 1.96–2.13 Å
Hf ×4 at 0.3356 0.0018 0.6887; neighbours 6 O at 1.96–2.13 Å
Hf ×4 at 0.6658 0.9988 0.0214; neighbours 6 O at 1.97–2.13 Å
Nb ×4 at 0.4980 0.4964 0.6460; neighbours 6 O at 1.89–2.07 Å
Nb ×4 at 0.3331 0.9956 0.9787; neighbours 6 O at 1.88–2.08 Å
Nb ×4 at 0.6683 0.9990 0.3119; neighbours 6 O at 1.90–2.08 Å
Si ×4 at 0.6465 0.3511 0.2520; neighbours 4 O at 1.60–1.67 Å
Si ×4 at 0.8519 0.8606 0.2462; neighbours 4 O at 1.59–1.65 Å
Si ×4 at 0.5011 0.7950 0.2539; neighbours 4 O at 1.60–1.67 Å
Si ×4 at 0.4798 0.8492 0.5850; neighbours 4 O at 1.60–1.66 Å
Si ×4 at 0.1855 0.8543 0.5850; neighbours 4 O at 1.60–1.66 Å
Si ×4 at 0.3364 0.2918 0.5828; neighbours 4 O at 1.59–1.66 Å
Si ×4 at 0.8131 0.8563 0.9213; neighbours 4 O at 1.59–1.67 Å
Si ×4 at 0.5179 0.8609 0.9122; neighbours 4 O at 1.60–1.65 Å
Si ×4 at 0.6704 0.2963 0.9170; neighbours 4 O at 1.60–1.65 Å
O ×4 at 0.1051 0.9169 0.3130; neighbours 1 Si at 1.61 Å, 1 Hf at 2.04 Å, 2 Na at 2.47–3.04 Å
O ×4 at 0.4175 0.4049 0.2989; neighbours 1 Si at 1.59 Å, 1 Hf at 1.96 Å, 1 Na at 2.90 Å
O ×4 at 0.4986 0.7039 0.3161; neighbours 1 Si at 1.60 Å, 1 Hf at 2.03 Å, 1 Na at 2.44 Å
O ×4 at 0.8945 0.0814 0.6823; neighbours 1 Si at 1.65 Å, 1 Nb at 1.96 Å, 1 Na at 2.43 Å
O ×4 at 0.5801 0.6110 0.6944; neighbours 1 Si at 1.67 Å, 1 Nb at 1.95 Å, 2 Na at 2.85–2.96 Å
O ×4 at 0.5049 0.3284 0.6974; neighbours 1 Si at 1.67 Å, 1 Nb at 1.89 Å, 1 Na at 3.03 Å
O ×4 at 0.4366 0.9034 0.6468; neighbours 1 Si at 1.60 Å, 1 Hf at 2.03 Å, 1 Na at 2.47 Å
O ×4 at 0.2433 0.8844 0.6441; neighbours 1 Si at 1.60 Å, 1 Hf at 2.03 Å, 2 Na at 2.55–2.96 Å
O ×4 at 0.3286 0.1805 0.6384; neighbours 1 Si at 1.59 Å, 1 Hf at 1.96 Å
O ×4 at 0.2341 0.0707 0.0253; neighbours 1 Si at 1.66 Å, 1 Nb at 1.98 Å, 2 Na at 2.72–2.82 Å
O ×4 at 0.4166 0.1070 0.0267; neighbours 1 Si at 1.66 Å, 1 Nb at 1.95 Å, 2 Na at 2.74–2.96 Å
O ×4 at 0.3419 0.8161 0.0217; neighbours 1 Si at 1.66 Å, 1 Nb at 1.88 Å
O ×4 at 0.7735 0.9132 0.9837; neighbours 1 Si at 1.59 Å, 1 Hf at 2.03 Å, 1 Na at 2.40 Å
O ×4 at 0.5826 0.9028 0.9663; neighbours 1 Si at 1.60 Å, 1 Hf at 1.97 Å, 1 Na at 2.94 Å
O ×4 at 0.6648 0.1959 0.9766; neighbours 1 Si at 1.60 Å, 1 Hf at 2.03 Å, 1 Na at 2.40 Å
O ×4 at 0.5617 0.0714 0.3498; neighbours 1 Si at 1.65 Å, 1 Nb at 1.98 Å, 2 Na at 2.51–3.05 Å
O ×4 at 0.7452 0.0984 0.3652; neighbours 1 Si at 1.67 Å, 1 Nb at 1.90 Å, 1 Na at 2.91 Å
O ×4 at 0.6733 0.8129 0.3566; neighbours 1 Si at 1.65 Å, 1 Nb at 1.95 Å, 1 Na at 2.66 Å
O ×4 at 0.5098 0.3158 0.4119; neighbours 1 Si at 1.60 Å, 1 Hf at 2.09 Å, 2 Na at 2.38–2.45 Å
O ×4 at 0.9082 0.0803 0.4145; neighbours 1 Si at 1.60 Å, 1 Hf at 2.07 Å, 2 Na at 2.39–2.46 Å
O ×4 at 0.5865 0.5984 0.4177; neighbours 1 Si at 1.62 Å, 1 Hf at 2.13 Å, 3 Na at 2.45–2.60 Å
O ×4 at 0.4863 0.6677 0.5840; neighbours 1 Si at 1.64 Å, 1 Nb at 2.07 Å, 3 Na at 2.43–2.59 Å
O ×4 at 0.0938 0.9400 0.5896; neighbours 1 Si at 1.63 Å, 1 Nb at 2.01 Å, 2 Na at 2.37–2.57 Å
O ×4 at 0.4215 0.3945 0.5854; neighbours 1 Si at 1.62 Å, 1 Nb at 2.01 Å, 2 Na at 2.31–2.59 Å
O ×4 at 0.3409 0.8170 0.7490; neighbours 1 Si at 1.61 Å, 1 Hf at 2.13 Å, 3 Na at 2.42–2.52 Å
O ×4 at 0.2375 0.0689 0.7459; neighbours 1 Si at 1.60 Å, 1 Hf at 2.08 Å, 2 Na at 2.40–2.48 Å
O ×4 at 0.4224 0.0914 0.7503; neighbours 1 Si at 1.60 Å, 1 Hf at 2.07 Å, 2 Na at 2.41 Å
O ×4 at 0.3168 0.1753 0.9207; neighbours 1 Si at 1.63 Å, 1 Nb at 2.08 Å, 3 Na at 2.40–2.65 Å
O ×4 at 0.4273 0.9484 0.9197; neighbours 1 Si at 1.63 Å, 1 Nb at 2.01 Å, 2 Na at 2.38–2.46 Å
O ×4 at 0.2538 0.9050 0.9170; neighbours 1 Si at 1.63 Å, 1 Nb at 2.00 Å, 2 Na at 2.42–2.52 Å
O ×4 at 0.6759 0.8219 0.0807; neighbours 1 Si at 1.60 Å, 1 Hf at 2.07 Å, 2 Na at 2.46–2.50 Å
O ×4 at 0.5755 0.0877 0.0799; neighbours 1 Si at 1.60 Å, 1 Hf at 2.07 Å, 2 Na at 2.40–2.45 Å
O ×4 at 0.7522 0.1057 0.0824; neighbours 1 Si at 1.61 Å, 1 Hf at 2.13 Å, 3 Na at 2.46–2.51 Å
O ×4 at 0.6511 0.1709 0.2539; neighbours 1 Si at 1.63 Å, 1 Nb at 2.02 Å, 2 Na at 2.41–2.47 Å
O ×4 at 0.7571 0.9338 0.2539; neighbours 1 Si at 1.63 Å, 1 Nb at 1.98 Å, 2 Na at 2.50–2.54 Å
O ×4 at 0.5908 0.8883 0.2497; neighbours 1 Si at 1.64 Å, 1 Nb at 2.08 Å, 3 Na at 2.39–2.71 Å
Volume 257.9 Å³ per formula unit, formation energy -1389 kcal/mol

NaSrHfNbO6
Space group F-43m (No. 216), 40 atoms in the conventional cell
Cell: a = 8.050 Å
Na ×4 at 0.5000 0.5000 0.5000; neighbours 12 O at 2.85 Å
Sr ×4 at 0.0000 0.5000 0.5000; neighbours 12 O at 2.85 Å
Hf ×4 at 0.7500 0.2500 0.7500; neighbours 6 O at 2.06 Å
Nb ×4 at 0.2500 0.7500 0.2500; neighbours 6 O at 1.97 Å
O ×24 at 0.0055 0.2500 0.7500; neighbours 1 Nb at 1.97 Å, 1 Hf at 2.06 Å, 2 Na at 2.85 Å, 2 Sr at 2.85 Å
Volume 130.4 Å³ per formula unit, formation energy -739 kcal/mol